## Polymorphs of CaFe2O5 (calculated, ±5 kJ/mol)

a) Pmmn, 108.9 Å³ per formula unit, relative energy 0.0 kJ/mol; a = 3.494 Å, b = 11.232 Å, c = 5.550 Å; origin choice 2
   Ca (0.750, 0.250, 0.572): 8 O at 2.27–2.68 Å
   Fe (0.250, 0.104, 0.994): 5 O at 1.87–2.00 Å
   O (0.750, 0.750, 0.167): 2 Fe at 1.87 Å, 2 Ca at 2.27 Å
   O (0.250, 0.560, 0.136): 3 Fe at 1.96–2.00 Å, 1 Ca at 2.68 Å
   O (0.250, 0.183, 0.313): 1 O at 1.50 Å, 1 Fe at 1.98 Å, 2 Ca at 2.38 Å
b) Pmmn, 97.2 Å³ per formula unit, relative energy 32.8 kJ/mol; a = 3.467 Å, b = 11.199 Å, c = 5.009 Å; origin choice 2
   Ca (0.750, 0.750, 0.111): 8 O at 2.40–2.48 Å
   Fe (0.250, 0.597, 0.584): 5 O at 1.70–1.98 Å
   O (0.750, 0.250, 0.545): 2 Fe at 1.83 Å, 2 Ca at 2.44 Å
   O (0.750, 0.570, 0.401): 3 Fe at 1.88–1.98 Å, 1 Ca at 2.48 Å
   O (0.250, 0.870, 0.915): 1 Fe at 1.70 Å, 2 Ca at 2.40 Å


## Polymorphs of CaFeSi2O6 (±1.5 kcal/mol)

a) Pbca, 123.1 Å³ per formula unit, energy above the lowest 11.8 kcal/mol; a = 5.422 Å, b = 18.685 Å, c = 9.723 Å
   Ca: 6 O at 2.27–2.40 Å
   Fe: 4 O at 1.93–2.12 Å
   Si: 4 O at 1.60–1.65 Å
   O: 1 to 2 Si at 1.60–1.65 Å, 0 to 1 Fe at 1.93–2.12 Å, 0 to 2 Ca at 2.27–2.40 Å

b) P2_1/c, 111.1 Å³ per formula unit, energy above the lowest 0.0 kcal/mol; a = 9.810 Å, b = 8.962 Å, c = 5.224 Å, β = 104.6 °
   Ca: 8 O at 2.33–2.68 Å
   Fe: 6 O at 2.05–2.17 Å
   Si: 4 O at 1.58–1.68 Å
   O: 1 to 2 Si at 1.58–1.68 Å, 0 to 2 Fe at 2.05–2.17 Å, 1 to 2 Ca at 2.33–2.68 Å


## Polymorphs of CaMg14Fe (±2 kcal/mol)

a) P-6m2, 365.4 Å³ per formula unit, energy above the lowest 1.5 kcal/mol
   Ca: 12 Mg at 3.21–3.29 Å
   Mg: 10 to 12 Mg at 3.04–3.32 Å, 0 to 2 Ca at 3.21–3.29 Å, 0 to 2 Fe at 2.99–3.21 Å
   Fe: 12 Mg at 2.99–3.21 Å

b) Amm2, 364.8 Å³ per formula unit, energy above the lowest 0.0 kcal/mol
   Ca: 2 Fe at 3.17 Å, 10 Mg at 3.21–3.24 Å
   Mg: 8 to 12 Mg at 3.06–3.36 Å, 0 to 2 Fe at 2.98–3.47 Å, 0 to 2 Ca at 3.21–3.24 Å
   Fe: 10 Mg at 2.98–3.47 Å, 2 Ca at 3.17 Å


## Polymorphs of CaFe4P4O16 (±4 kcal/mol)

A) P1, 371.2 Å³ per formula unit, relative energy 0.0 kcal/mol; a = 5.333 Å, b = 8.356 Å, c = 8.631 Å, α = 94.2 °, β = 93.7 °, γ = 103.8 °
   Ca: 6 O at 2.29–2.42 Å
   Fe: 4 to 5 O at 1.85–2.39 Å
   P: 4 O at 1.51–1.56 Å
   O: 1 P at 1.51–1.56 Å, 1 to 2 Fe at 1.85–2.39 Å, 0 to 1 Ca at 2.29–2.42 Å
B) P-1, 353.1 Å³ per formula unit, relative energy 11.4 kcal/mol; a = 5.223 Å, b = 8.129 Å, c = 8.653 Å, α = 88.1 °, β = 89.4 °, γ = 74.1 °
   Ca: 6 O at 2.32–2.37 Å
   Fe: 5 O at 1.86–2.24 Å
   P: 4 O at 1.52–1.56 Å
   O: 1 P at 1.52–1.56 Å, 1 to 2 Fe at 1.86–2.24 Å, 0 to 1 Ca at 2.32–2.37 Å


## Polymorphs of NaCa3MgFeSi4O14 (±7 meV/atom)

A) P1, 304.8 Å³ per formula unit, relative energy 0 meV/atom
   Na: 8 O at 2.41–3.00 Å
   Ca: 8 O at 2.31–3.07 Å
   Mg: 4 O at 1.91 Å
   Fe: 4 O at 1.84–1.88 Å
   Si: 4 O at 1.58–1.67 Å
   O: 1 to 2 Si at 1.58–1.67 Å, 1 to 3 Ca at 2.31–3.07 Å, 0 to 1 Na at 2.41–3.00 Å, 0 to 1 Mg at 1.91 Å, 0 to 1 Fe at 1.84–1.88 Å

B) Pc, 304.2 Å³ per formula unit, relative energy 171 meV/atom
   Na: 5 O at 2.22–2.58 Å
   Ca: 6 to 7 O at 2.17–3.13 Å
   Mg: 5 O at 2.01–2.24 Å
   Fe: 5 O at 1.81–2.07 Å
   Si: 4 to 5 O at 1.58–1.85 Å
   O: 0 to 2 Si at 1.58–1.85 Å, 0 to 1 Na at 2.22–2.58 Å, 0 to 3 Ca at 2.17–3.13 Å, 0 to 1 Fe at 1.81–2.07 Å, 0 to 1 Mg at 2.01–2.24 Å


## Polymorphs of CaMg6Fe

A) Amm2, 184.1 Å³ per formula unit, relative energy 0 meV/atom
   Ca: 10 Mg at 3.14–3.43 Å, 2 Fe at 3.18 Å
   Mg: 8 Mg at 3.04–3.40 Å, 2 Fe at 3.05 Å, 2 Ca at 3.14–3.43 Å
   Mg: 10 Mg at 3.13–3.40 Å, 2 Ca at 3.20 Å
   Mg: 1 Fe at 2.94 Å, 8 Mg at 3.04–3.32 Å, 2 Ca at 3.27 Å
   Mg: 10 Mg at 3.13–3.32 Å, 2 Fe at 3.21 Å
   Fe: 8 Mg at 2.94–3.21 Å, 2 Ca at 3.18 Å
B) Amm2, 184.4 Å³ per formula unit, relative energy 4 meV/atom
   Ca: 2 Fe at 3.18 Å, 10 Mg at 3.18–3.29 Å
   Mg: 1 Fe at 3.01 Å, 8 Mg at 3.11–3.25 Å, 2 Ca at 3.28–3.29 Å
   Mg: 8 Mg at 2.99–3.50 Å, 2 Fe at 3.03 Å, 2 Ca at 3.22 Å
   Mg: 10 Mg at 3.13–3.44 Å, 2 Ca at 3.18 Å
   Mg: 10 Mg at 3.07–3.50 Å, 2 Fe at 3.18 Å
   Fe: 8 Mg at 3.01–3.18 Å, 2 Ca at 3.18 Å


## Polymorphs of CaFe5O7 (±8 kJ/mol)

1) C2/c, 133.8 Å³ per formula unit, relative energy 0.0 kJ/mol; a = 3.010 Å, b = 10.024 Å, c = 17.740 Å, β = 90.3 °
   Ca: 8 O at 2.29–2.74 Å
   Fe: 6 O at 1.91–2.29 Å
   O: 2 to 6 Fe at 1.91–2.29 Å, 0 to 2 Ca at 2.29–2.74 Å
2) P-1, 133.9 Å³ per formula unit, relative energy 0.0 kJ/mol; a = 5.239 Å, b = 6.019 Å, c = 17.743 Å, α = 89.8 °, β = 90.0 °, γ = 73.2 °
   Ca: 8 O at 2.28–2.75 Å
   Fe: 6 O at 1.89–2.34 Å
   O: 2 to 6 Fe at 1.89–2.34 Å, 0 to 2 Ca at 2.28–2.75 Å


## Polymorphs of CaFe8O12 (±7 meV/atom)

1) P1, 239.0 Å³ per formula unit, energy above the lowest 80 meV/atom; a = 5.170 Å, b = 5.457 Å, c = 8.843 Å, α = 81.4 °, β = 81.7 °, γ = 77.2 °
   Ca: 6 O at 2.28–2.51 Å
   Fe: 4 to 6 O at 1.82–2.30 Å
   O: 3 to 5 Fe at 1.82–2.30 Å, 0 to 1 Ca at 2.28–2.51 Å

2) P1, 223.0 Å³ per formula unit, energy above the lowest 0 meV/atom; a = 5.112 Å, b = 5.828 Å, c = 7.534 Å, α = 83.5 °, β = 89.9 °, γ = 89.8 °
   Ca: 6 O at 2.13–2.49 Å
   Fe: 6 O at 1.85–2.43 Å, 0 to 2 Fe at 2.45–2.57 Å
   O: 2 to 6 Fe at 1.85–2.43 Å, 0 to 1 Ca at 2.13–2.49 Å


## Crystal structures (±0.7 kcal/mol per atom)

CaFe2P2O10
Space group Fdd2 (No. 43), 120 atoms in the conventional cell
Cell: a = 11.296 Å, b = 15.738 Å, c = 7.193 Å
Ca ×8 at 0.2500 0.7500 0.5021; neighbours 8 O at 2.35–2.68 Å
Fe ×16 at 0.1315 0.6273 0.8863; neighbours 6 O at 1.70–2.04 Å
P ×16 at 0.0008 0.7921 0.7544; neighbours 4 O at 1.53–1.54 Å
O ×16 at 0.0061 0.6502 0.0836; neighbours 1 P at 1.53 Å, 1 Fe at 2.04 Å, 1 Ca at 2.66 Å
O ×16 at 0.0013 0.9180 0.2546; neighbours 2 Fe at 1.70–1.91 Å
O ×16 at 0.8586 0.9835 0.5129; neighbours 1 P at 1.54 Å, 1 Fe at 1.97 Å, 1 Ca at 2.36 Å
O ×16 at 0.9957 0.6506 0.4258; neighbours 1 P at 1.53 Å, 1 Fe at 2.04 Å, 1 Ca at 2.68 Å
O ×16 at 0.3890 0.7647 0.7437; neighbours 1 P at 1.54 Å, 1 Fe at 2.00 Å, 1 Ca at 2.35 Å
Volume 159.8 Å³ per formula unit, formation energy −766 kcal/mol

---

CaFe4P4O16
Space group P1 (No. 1), 25 atoms in the conventional cell
Cell: a = 5.333 Å, b = 8.356 Å, c = 8.631 Å, α = 94.17 °, β = 93.70 °, γ = 103.83 °
Ca ×1 at 0.4824 0.9922 0.9980; neighbours 6 O at 2.29–2.42 Å
Fe ×1 at 0.2370 0.7832 0.5144; neighbours 4 O at 1.85–1.87 Å
Fe ×1 at 0.7758 0.6759 0.0119; neighbours 4 O at 1.93–2.06 Å
Fe ×1 at 0.2034 0.3187 0.0224; neighbours 5 O at 1.93–2.39 Å
Fe ×1 at 0.8845 0.2442 0.5025; neighbours 4 O at 1.86–1.88 Å
P ×1 at 0.7403 0.8505 0.3382; neighbours 4 O at 1.52 Å
P ×1 at 0.2208 0.6576 0.8355; neighbours 4 O at 1.51–1.56 Å
P ×1 at 0.6832 0.3212 0.1785; neighbours 4 O at 1.53 Å
P ×1 at 0.3821 0.1761 0.6799; neighbours 4 O at 1.52 Å
O ×1 at 0.7923 0.0293 0.4083; neighbours 1 P at 1.52 Å, 1 Fe at 1.86 Å
O ×1 at 0.5124 0.7374 0.8561; neighbours 1 P at 1.53 Å, 1 Fe at 2.06 Å, 1 Ca at 2.42 Å
O ×1 at 0.6639 0.8418 0.1635; neighbours 1 P at 1.53 Å, 1 Fe at 2.05 Å, 1 Ca at 2.29 Å
O ×1 at 0.0944 0.7850 0.9225; neighbours 1 P at 1.56 Å, 1 Fe at 1.96 Å, 1 Ca at 2.38 Å
O ×1 at 0.5226 0.7434 0.4198; neighbours 1 P at 1.53 Å, 1 Fe at 1.86 Å
O ×1 at 0.9825 0.7830 0.3561; neighbours 1 P at 1.53 Å, 1 Fe at 1.86 Å
O ×1 at 0.1257 0.6335 0.6612; neighbours 1 P at 1.54 Å, 1 Fe at 1.87 Å
O ×1 at 0.1368 0.4965 0.9083; neighbours 1 P at 1.51 Å, 1 Fe at 1.93 Å
O ×1 at 0.6366 0.4718 0.1007; neighbours 1 P at 1.53 Å, 2 Fe at 1.93–2.39 Å
O ×1 at 0.8196 0.3736 0.3425; neighbours 1 P at 1.53 Å, 1 Fe at 1.88 Å
O ×1 at 0.2216 0.2718 0.5886; neighbours 1 P at 1.52 Å, 1 Fe at 1.86 Å
O ×1 at 0.6696 0.2512 0.6630; neighbours 1 P at 1.53 Å, 1 Fe at 1.86 Å
O ×1 at 0.8423 0.2256 0.0814; neighbours 1 P at 1.54 Å, 1 Fe at 2.01 Å, 1 Ca at 2.42 Å
O ×1 at 0.3352 0.1813 0.8520; neighbours 1 P at 1.52 Å, 1 Fe at 2.06 Å, 1 Ca at 2.34 Å
O ×1 at 0.4104 0.2045 0.1762; neighbours 1 P at 1.54 Å, 1 Fe at 2.09 Å, 1 Ca at 2.38 Å
O ×1 at 0.3163 0.9924 0.6188; neighbours 1 P at 1.54 Å, 1 Fe at 1.85 Å
Volume 371.2 Å³ per formula unit, formation energy −1333 kcal/mol


## Polymorphs of CaFeP2O7 (±7 meV/atom)

a) P-1, 124.9 Å³ per formula unit, relative energy 0 meV/atom; a = 6.462 Å, b = 6.487 Å, c = 6.519 Å, α = 82.4 °, β = 87.6 °, γ = 67.2 °
   Ca: 8 O at 2.30–2.86 Å
   Fe: 6 O at 2.09–2.23 Å
   P: 4 O at 1.50–1.61 Å
   O: 1 to 2 P at 1.50–1.61 Å, 0 to 2 Fe at 2.09–2.23 Å, 0 to 2 Ca at 2.30–2.86 Å

b) P2_1/c, 128.6 Å³ per formula unit, relative energy 22 meV/atom; a = 7.345 Å, b = 8.694 Å, c = 9.059 Å, β = 117.2 °
   Ca: 7 O at 2.29–2.92 Å
   Fe: 6 O at 2.08–2.18 Å
   P: 4 O at 1.51–1.60 Å
   O: 1 to 2 P at 1.51–1.60 Å, 0 to 2 Ca at 2.29–2.92 Å, 0 to 2 Fe at 2.08–2.18 Å